Relaxed crystal structure (calculated, ±0.03 eV per atom)

NaMo3O11
Space group P-1 (No. 2), 60 atoms in the conventional cell
Cell: a = 7.274 Å, b = 9.639 Å, c = 14.148 Å, α = 90.02 °, β = 91.45 °, γ = 90.12 °
Na ×2 at 0.2752 0.5293 0.8332; neighbours 6 O at 2.31–2.71 Å
Na ×2 at 0.2224 0.0295 0.6666; neighbours 6 O at 2.31–2.72 Å
Mo ×2 at 0.2358 0.6827 0.5844; neighbours 6 O at 1.70–2.30 Å
Mo ×2 at 0.2651 0.1826 0.9157; neighbours 6 O at 1.70–2.30 Å
Mo ×2 at 0.0077 0.3919 0.6050; neighbours 6 O at 1.69–2.27 Å
Mo ×2 at 0.4917 0.8919 0.8950; neighbours 6 O at 1.69–2.27 Å
Mo ×2 at 0.4996 0.6392 0.3795; neighbours 5 O at 1.69–2.39 Å
Mo ×2 at 0.0012 0.1394 0.1206; neighbours 5 O at 1.69–2.38 Å
O ×2 at 0.2220 0.8541 0.5558; neighbours 1 Mo at 1.70 Å, 1 Na at 2.31 Å
O ×2 at 0.2797 0.3541 0.9443; neighbours 1 Mo at 1.70 Å, 1 Na at 2.31 Å
O ×2 at 0.2640 0.6784 0.7042; neighbours 1 Mo at 1.70 Å, 1 Na at 2.32 Å
O ×2 at 0.2364 0.1783 0.7959; neighbours 1 Mo at 1.70 Å, 1 Na at 2.32 Å
O ×2 at 0.9953 0.4363 0.7203; neighbours 1 Mo at 1.69 Å, 1 Na at 2.71 Å
O ×2 at 0.5045 0.9361 0.7797; neighbours 1 Mo at 1.69 Å, 1 Na at 2.72 Å
O ×2 at 0.4711 0.5846 0.2660; neighbours 1 Mo at 1.70 Å, 1 Na at 2.59 Å
O ×2 at 0.0295 0.0847 0.2341; neighbours 1 Mo at 1.70 Å, 1 Na at 2.58 Å
O ×2 at 0.0564 0.2196 0.6060; neighbours 1 Mo at 1.70 Å, 1 Na at 2.35 Å
O ×2 at 0.4420 0.7196 0.8940; neighbours 1 Mo at 1.70 Å, 1 Na at 2.35 Å
O ×2 at 0.5403 0.8115 0.3738; neighbours 1 Mo at 1.69 Å, 1 Na at 2.39 Å
O ×2 at 0.9615 0.3116 0.1264; neighbours 1 Mo at 1.69 Å, 1 Na at 2.39 Å
O ×2 at 0.2737 0.4458 0.5890; neighbours 3 Mo at 1.89–2.30 Å
O ×2 at 0.2259 0.9458 0.9109; neighbours 3 Mo at 1.89–2.30 Å
O ×2 at 0.0064 0.6069 0.5555; neighbours 3 Mo at 1.86–2.27 Å
O ×2 at 0.4941 0.1068 0.9444; neighbours 3 Mo at 1.86–2.27 Å
O ×2 at 0.4927 0.3521 0.4519; neighbours 1 O at 1.33 Å, 2 Mo at 2.08–2.39 Å
O ×2 at 0.0065 0.8520 0.0479; neighbours 1 O at 1.33 Å, 2 Mo at 2.08–2.38 Å
O ×2 at 0.7417 0.3824 0.5691; neighbours 3 Mo at 1.93–2.27 Å
O ×2 at 0.7577 0.8824 0.9308; neighbours 3 Mo at 1.93–2.27 Å
O ×2 at 0.3680 0.2734 0.4066; neighbours 1 O at 1.33 Å
O ×2 at 0.1309 0.7733 0.0931; neighbours 1 O at 1.33 Å
Volume 247.9 Å³ per formula unit, formation energy -25.26 eV per formula unit